## Relaxed crystal structures (calculated, ±0.03 eV per atom)

### NaEuHfTiO6
Space group F-43m (No. 216), 40 atoms in the conventional cell
Cell: a = 7.889 Å
Na ×4 at 0.7500 0.7500 0.2500; neighbours 12 O at 2.79 Å
Eu ×4 at 0.2500 0.7500 0.2500; neighbours 12 O at 2.79 Å
Hf ×4 at 0.0000 0.0000 0.5000; neighbours 6 O at 2.03 Å
Ti ×4 at 0.0000 0.0000 0.0000; neighbours 6 O at 1.92 Å
O ×24 at 0.7570 0.5000 0.5000; neighbours 1 Ti at 1.92 Å, 1 Hf at 2.03 Å, 2 Eu at 2.79 Å, 2 Na at 2.79 Å
Volume 122.7 Å³ per formula unit, formation energy −31.79 eV per formula unit

---

### NaEuHfWO6
Space group F-43m (No. 216), 40 atoms in the conventional cell
Cell: a = 7.993 Å
Na ×4 at 0.2500 0.2500 0.2500; neighbours 12 O at 2.83 Å
Eu ×4 at 0.7500 0.2500 0.2500; neighbours 12 O at 2.83 Å
Hf ×4 at 0.0000 0.0000 0.0000; neighbours 6 O at 2.05 Å
W ×4 at 0.5000 0.5000 0.5000; neighbours 6 O at 1.94 Å
O ×24 at 0.2570 0.0000 0.0000; neighbours 1 W at 1.94 Å, 1 Hf at 2.05 Å, 2 Na at 2.83 Å, 2 Eu at 2.83 Å
Volume 127.6 Å³ per formula unit, formation energy −29.15 eV per formula unit

---

### NaEuHfZrO6
Space group F-43m (No. 216), 40 atoms in the conventional cell
Cell: a = 8.153 Å
Na ×4 at 0.2500 0.7500 0.2500; neighbours 12 O at 2.88 Å
Eu ×4 at 0.7500 0.7500 0.2500; neighbours 12 O at 2.88 Å
Hf ×4 at 0.5000 0.0000 0.0000; neighbours 6 O at 2.03 Å
Zr ×4 at 0.0000 0.5000 0.5000; neighbours 6 O at 2.04 Å
O ×24 at 0.2505 0.5000 0.5000; neighbours 1 Hf at 2.03 Å, 1 Zr at 2.04 Å, 2 Eu at 2.88 Å, 2 Na at 2.88 Å
Volume 135.5 Å³ per formula unit, formation energy −32.15 eV per formula unit

---

### Eu2HfNbO6
Space group Fm-3m (No. 225), 40 atoms in the conventional cell
Cell: a = 8.118 Å
Eu ×8 at 0.2500 0.2500 0.7500; neighbours 12 O at 2.87 Å
Hf ×4 at 0.5000 0.5000 0.5000; neighbours 6 O at 2.05 Å
Nb ×4 at 0.0000 0.0000 0.0000; neighbours 6 O at 2.01 Å
O ×24 at 0.2529 0.0000 0.5000; neighbours 1 Nb at 2.01 Å, 1 Hf at 2.05 Å, 4 Eu at 2.87 Å
Volume 133.7 Å³ per formula unit, formation energy −33.41 eV per formula unit

---

### NdEuHf2O6
Space group Cmmm (No. 65), 20 atoms in the conventional cell
Cell: a = 8.068 Å, b = 8.079 Å, c = 4.155 Å
Nd ×2 at 0.0000 0.5000 0.0000; neighbours 12 O at 2.60–3.23 Å
Eu ×2 at 0.5000 0.5000 0.0000; neighbours 12 O at 2.60–3.23 Å
Hf ×4 at 0.7500 0.7500 0.5000; neighbours 6 O at 2.07 Å
O ×4 at 0.7500 0.7500 0.0000; neighbours 2 Hf at 2.08 Å, 2 Eu at 2.85 Å, 2 Nd at 2.85 Å
O ×4 at 0.1928 0.5000 0.5000; neighbours 2 Hf at 2.07 Å, 2 Nd at 2.60 Å, 2 Eu at 3.23 Å
O ×4 at 0.0000 0.8059 0.5000; neighbours 2 Hf at 2.07 Å, 2 Eu at 2.60 Å, 2 Nd at 3.23 Å
Volume 135.4 Å³ per formula unit, formation energy −35.88 eV per formula unit

---

### NdEuHf4O12
Space group Amm2 (No. 38), 36 atoms in the conventional cell
Cell: a = 8.015 Å, b = 8.231 Å, c = 7.873 Å
Nd ×2 at 0.5000 0.5000 0.5473; neighbours 6 O at 2.22–2.65 Å
Eu ×2 at 0.0000 0.5000 0.9904; neighbours 8 O at 2.38–2.77 Å
Hf ×8 at 0.7522 0.2751 0.2513; neighbours 6 O at 2.01–2.30 Å
O ×8 at 0.7729 0.3132 0.9900; neighbours 2 Hf at 2.02–2.09 Å, 1 Eu at 2.38 Å
O ×4 at 0.7874 0.5000 0.7131; neighbours 2 Hf at 2.30 Å, 1 Nd at 2.65 Å, 1 Eu at 2.77 Å
O ×4 at 0.6908 0.5000 0.3277; neighbours 2 Hf at 2.01 Å, 1 Nd at 2.31 Å
O ×4 at 0.0000 0.3228 0.2332; neighbours 2 Hf at 2.03 Å, 1 Eu at 2.40 Å
O ×4 at 0.5000 0.7135 0.7192; neighbours 2 Hf at 2.10 Å, 1 Nd at 2.22 Å
Volume 259.7 Å³ per formula unit, formation energy −59.51 eV per formula unit

* * *

## Relaxed crystal structures (±3 kJ/mol per atom)

### NdEuHfTiO6
Space group F-43m (No. 216), 40 atoms in the conventional cell
Cell: a = 7.985 Å
Nd ×4 at 0.0000 0.5000 0.5000; neighbours 12 O at 2.82 Å
Eu ×4 at 0.5000 0.5000 0.5000; neighbours 12 O at 2.82 Å
Hf ×4 at 0.7500 0.2500 0.7500; neighbours 6 O at 2.04 Å
Ti ×4 at 0.7500 0.7500 0.7500; neighbours 6 O at 1.95 Å
O ×24 at 0.5057 0.2500 0.2500; neighbours 1 Ti at 1.95 Å, 1 Hf at 2.04 Å, 2 Eu at 2.82 Å, 2 Nd at 2.82 Å
Volume 127.3 Å³ per formula unit, formation energy −3360 kJ/mol
Same arrangement of atoms: BaSrInBiO6, SrFeSnNbO6, BaCaPrSbO6, NaCaZrSbO6

### Eu2Hf2O7
Space group Fd-3m (No. 227), 88 atoms in the conventional cell, origin choice 2
Cell: a = 10.524 Å
Eu ×16 at 0.0000 0.7500 0.2500; neighbours 8 O at 2.28–2.54 Å
Hf ×16 at 0.5000 0.2500 0.7500; neighbours 6 O at 2.07 Å
O ×8 at 0.1250 0.6250 0.1250; neighbours 4 Eu at 2.28 Å
O ×48 at 0.3750 0.3750 0.0862; neighbours 2 Hf at 2.07 Å, 2 Eu at 2.54 Å
Volume 145.7 Å³ per formula unit, formation energy −3950 kJ/mol
Same arrangement of atoms: Sc2V2O7, Tl2Pt2O7, Al2Sn2O7, Sm2Ge2O7